## Average voltages against Li, lowest structures at 0 K (calculated, machine-learned potential, ±0.13 V)

composition without Li  step                      Li per unit of it  voltage against Li metal (V)
Mn3FeO8                 Li2Mn3FeO8 to Li4Mn3FeO8  2 to 4             2.86